# Relaxed crystal structures (calculated, from a machine-learned potential, ±1.2 kcal/mol per atom)

### Cs3Er5P6S24
Space group Cc (No. 9), 152 atoms in the conventional cell
Cell: a = 15.862 Å, b = 12.889 Å, c = 20.527 Å, β = 103.07 °
Cs ×4 at 0.3203 0.8810 0.2096; neighbours 10 S at 3.56–4.07 Å
Cs ×4 at 0.6807 0.8770 0.2881; neighbours 10 S at 3.55–4.07 Å
Cs ×4 at 0.7424 0.2446 0.4685; neighbours 9 S at 3.56–4.43 Å
Er ×4 at 0.4992 0.4399 0.2496; neighbours 8 S at 2.76–3.00 Å
Er ×4 at 0.5994 0.1116 0.0740; neighbours 8 S at 2.74–3.11 Å
Er ×4 at 0.4013 0.1118 0.4268; neighbours 8 S at 2.74–3.11 Å
Er ×4 at 0.4469 0.6210 0.0671; neighbours 8 S at 2.77–2.96 Å
Er ×4 at 0.5524 0.6209 0.4335; neighbours 8 S at 2.77–2.95 Å
P ×4 at 0.4810 0.8701 0.4058; neighbours 4 S at 2.01–2.06 Å
P ×4 at 0.5196 0.8693 0.0946; neighbours 4 S at 2.00–2.06 Å
P ×4 at 0.8030 0.0463 0.1620; neighbours 4 S at 2.01–2.06 Å
P ×4 at 0.1973 0.0463 0.3383; neighbours 4 S at 2.01–2.05 Å
P ×4 at 0.5442 0.3697 0.1016; neighbours 4 S at 2.01–2.05 Å
P ×4 at 0.4552 0.3704 0.3989; neighbours 4 S at 2.01–2.05 Å
S ×4 at 0.4159 0.6254 0.1945; neighbours 1 P at 2.04 Å, 2 Er at 2.77–2.84 Å, 1 Cs at 3.67 Å
S ×4 at 0.5839 0.6243 0.3061; neighbours 1 P at 2.04 Å, 2 Er at 2.77–2.84 Å, 1 Cs at 3.65 Å
S ×4 at 0.3926 0.8293 0.0579; neighbours 1 P at 2.05 Å, 2 Er at 2.81–2.83 Å, 1 Cs at 3.62 Å
S ×4 at 0.6075 0.8290 0.4419; neighbours 1 P at 2.05 Å, 2 Er at 2.81–2.85 Å, 1 Cs at 3.65 Å
S ×4 at 0.4807 0.9943 0.3467; neighbours 1 P at 2.01 Å, 1 Er at 2.74 Å, 2 Cs at 3.64–3.94 Å
S ×4 at 0.5203 0.9935 0.1537; neighbours 1 P at 2.01 Å, 1 Er at 2.74 Å, 2 Cs at 3.63–3.89 Å
S ×4 at 0.4280 0.9070 0.4858; neighbours 1 P at 2.06 Å, 2 Er at 2.90–2.92 Å, 1 Cs at 3.56 Å
S ×4 at 0.5726 0.9066 0.0146; neighbours 1 P at 2.06 Å, 2 Er at 2.90 Å, 1 Cs at 3.62 Å
S ×4 at 0.7100 0.1135 0.1997; neighbours 1 P at 2.01 Å, 1 Er at 2.77 Å, 2 Cs at 3.63–3.85 Å
S ×4 at 0.2904 0.1138 0.3011; neighbours 1 P at 2.01 Å, 1 Er at 2.77 Å, 2 Cs at 3.63–3.79 Å
S ×4 at 0.7684 0.0684 0.0601; neighbours 1 P at 2.06 Å, 2 Er at 2.82–2.88 Å, 1 Cs at 4.43 Å
S ×4 at 0.2315 0.0658 0.4403; neighbours 1 P at 2.05 Å, 2 Er at 2.83–2.90 Å, 1 Cs at 4.18 Å
S ×4 at 0.5195 0.2592 0.1636; neighbours 1 P at 2.01 Å, 2 Er at 2.98–3.11 Å
S ×4 at 0.4817 0.2594 0.3376; neighbours 1 P at 2.01 Å, 2 Er at 3.00–3.11 Å, 1 Cs at 4.40 Å
S ×4 at 0.4195 0.7438 0.3610; neighbours 1 P at 2.01 Å, 1 Er at 2.78 Å, 2 Cs at 3.61–3.95 Å
S ×4 at 0.5797 0.7426 0.1392; neighbours 1 P at 2.00 Å, 1 Er at 2.77 Å, 1 Cs at 3.56 Å
S ×4 at 0.1702 0.8951 0.3146; neighbours 1 P at 2.03 Å, 1 Er at 2.80 Å, 2 Cs at 3.56–3.66 Å
S ×4 at 0.8304 0.8949 0.1835; neighbours 1 P at 2.02 Å, 1 Er at 2.78 Å, 1 Cs at 3.55 Å
S ×4 at 0.6453 0.3234 0.0635; neighbours 1 P at 2.03 Å, 2 Er at 2.83 Å, 1 Cs at 3.67 Å
S ×4 at 0.3540 0.3235 0.4366; neighbours 1 P at 2.03 Å, 2 Er at 2.84 Å, 1 Cs at 3.68 Å
S ×4 at 0.9200 0.0055 0.3497; neighbours 1 P at 2.03 Å, 2 Er at 2.77–2.82 Å, 1 Cs at 4.07 Å
S ×4 at 0.0789 0.0053 0.1503; neighbours 1 P at 2.03 Å, 2 Er at 2.76–2.81 Å, 1 Cs at 4.07 Å
S ×4 at 0.5586 0.4019 0.4765; neighbours 1 P at 2.05 Å, 2 Er at 2.86–2.95 Å, 1 Cs at 3.59 Å
S ×4 at 0.4408 0.4013 0.0240; neighbours 1 P at 2.05 Å, 2 Er at 2.86–2.96 Å, 1 Cs at 3.62 Å
Volume 1022.0 Å³ per formula unit, formation energy -1113 kcal/mol

### CsErS2
Space group R-3m (No. 166), 12 atoms in the conventional cell
Cell: a = 4.041 Å, c = 23.806 Å
Cs ×3 at 0.6667 0.3333 0.3333; neighbours 6 S at 3.44 Å
Er ×3 at 0.0000 0.0000 0.5000; neighbours 6 S at 2.74 Å
S ×6 at 0.3333 0.6667 0.4394; neighbours 3 Er at 2.74 Å, 3 Cs at 3.44 Å
Volume 112.2 Å³ per formula unit, formation energy -199 kcal/mol

### CsErSiS4
Space group P2_12_12_1 (No. 19), 28 atoms in the conventional cell
Cell: a = 6.296 Å, b = 6.623 Å, c = 17.435 Å
Cs ×4 at 0.5099 0.4903 0.5308; neighbours 10 S at 3.40–4.48 Å
Er ×4 at 0.7099 0.4803 0.2723; neighbours 7 S at 2.74–2.91 Å
Si ×4 at 0.7106 0.9801 0.6676; neighbours 4 S at 2.09–2.13 Å
S ×4 at 0.0644 0.2478 0.8530; neighbours 1 Si at 2.12 Å, 2 Er at 2.81–2.86 Å, 3 Cs at 3.58–4.48 Å
S ×4 at 0.3976 0.2540 0.3436; neighbours 1 Si at 2.13 Å, 2 Er at 2.77–2.80 Å, 2 Cs at 3.66–3.69 Å
S ×4 at 0.9458 0.5151 0.4050; neighbours 1 Si at 2.09 Å, 1 Er at 2.76 Å, 4 Cs at 3.49–4.18 Å
S ×4 at 0.3944 0.4224 0.7193; neighbours 1 Si at 2.12 Å, 2 Er at 2.74–2.91 Å, 1 Cs at 3.40 Å
Volume 181.8 Å³ per formula unit, formation energy -274 kcal/mol

### CsZnErSe3
Space group Cmcm (No. 63), 24 atoms in the conventional cell
Cell: a = 4.119 Å, b = 15.699 Å, c = 10.808 Å
Cs ×4 at 0.5000 0.2581 0.7500; neighbours 8 Se at 3.59–3.83 Å
Er ×4 at 0.5000 0.0000 0.0000; neighbours 6 Se at 2.84 Å
Zn ×4 at 0.0000 0.0400 0.7500; neighbours 4 Se at 2.43–2.54 Å
Se ×4 at 0.0000 0.4450 0.7500; neighbours 2 Zn at 2.54 Å, 2 Er at 2.84 Å, 2 Cs at 3.59 Å
Se ×8 at 0.5000 0.3817 0.4440; neighbours 1 Zn at 2.43 Å, 2 Er at 2.84 Å, 3 Cs at 3.67–3.83 Å
Volume 174.7 Å³ per formula unit, formation energy -234 kcal/mol

### CsEu3
Space group Fm-3m (No. 225), 16 atoms in the conventional cell
Cell: a = 9.690 Å
Cs ×4 at 0.0000 0.0000 0.0000; neighbours 14 Eu at 4.20–4.85 Å
Eu ×8 at 0.2500 0.7500 0.7500; neighbours 10 Eu at 4.20–4.85 Å, 4 Cs at 4.20 Å
Eu ×4 at 0.0000 0.5000 0.0000; neighbours 8 Eu at 4.20 Å, 6 Cs at 4.85 Å
Volume 227.5 Å³ per formula unit, formation energy 19 kcal/mol

### CsEu2I5
Space group P2_1/c (No. 14), 32 atoms in the conventional cell
Cell: a = 10.110 Å, b = 8.976 Å, c = 14.159 Å, β = 90.38 °
Cs ×4 at 0.9925 0.4402 0.6675; neighbours 9 I at 3.70–4.17 Å
Eu ×4 at 0.4982 0.0308 0.1798; neighbours 8 I at 3.32–3.52 Å
Eu ×4 at 0.2544 0.0750 0.4932; neighbours 7 I at 3.25–3.43 Å
I ×4 at 0.7122 0.3406 0.1844; neighbours 3 Eu at 3.30–3.52 Å, 2 Cs at 3.80–4.14 Å
I ×4 at 0.2775 0.3138 0.2177; neighbours 3 Eu at 3.32–3.43 Å, 2 Cs at 3.74–3.88 Å
I ×4 at 0.9601 0.1780 0.4254; neighbours 2 Eu at 3.25–3.35 Å, 3 Cs at 3.70–4.17 Å
I ×4 at 0.5437 0.3362 0.9028; neighbours 4 Eu at 3.30–3.52 Å
I ×4 at 0.2904 0.4550 0.4973; neighbours 3 Eu at 3.32–3.43 Å, 2 Cs at 3.80–3.87 Å
Volume 321.2 Å³ per formula unit, formation energy -355 kcal/mol

### CsEuMo2O8
Space group C2/c (No. 15), 48 atoms in the conventional cell
Cell: a = 10.699 Å, b = 10.568 Å, c = 7.725 Å, β = 130.60 °
Cs ×4 at 0.0000 0.1936 0.2500; neighbours 14 O at 2.89–3.95 Å
Eu ×4 at 0.0000 0.7685 0.2500; neighbours 8 O at 2.31–2.65 Å
Mo ×8 at 0.8080 0.5016 0.2667; neighbours 6 O at 1.74–2.42 Å
O ×8 at 0.8156 0.4292 0.0715; neighbours 2 Mo at 1.74–2.42 Å, 2 Cs at 2.89–2.91 Å
O ×8 at 0.2671 0.6575 0.3663; neighbours 1 Mo at 1.83 Å, 2 Eu at 2.45–2.65 Å, 2 Cs at 3.17–3.95 Å
O ×8 at 0.0258 0.6062 0.4723; neighbours 2 Mo at 1.96–2.09 Å, 1 Eu at 2.31 Å, 1 Cs at 3.15 Å
O ×8 at 0.6334 0.4268 0.2014; neighbours 1 Mo at 1.77 Å, 1 Eu at 2.38 Å, 2 Cs at 3.06–3.29 Å
Volume 165.8 Å³ per formula unit, formation energy -683 kcal/mol

### CsEuMo2O8
Space group Pccm (No. 49), 24 atoms in the conventional cell
Cell: a = 5.075 Å, b = 9.425 Å, c = 8.053 Å
Cs ×2 at 0.5000 0.5000 0.2500; neighbours 12 O at 3.07–3.96 Å
Eu ×2 at 0.5000 0.0000 0.2500; neighbours 8 O at 2.34–2.47 Å
Mo ×4 at 0.0229 0.1973 0.5000; neighbours 5 O at 1.71–2.71 Å
O ×4 at 0.7556 0.0644 0.5000; neighbours 2 Mo at 1.85–2.71 Å, 2 Eu at 2.47 Å
O ×8 at 0.7633 0.1927 0.1745; neighbours 1 Mo at 1.78 Å, 1 Eu at 2.34 Å, 1 Cs at 3.25 Å
O ×4 at 0.8793 0.3619 0.5000; neighbours 1 Mo at 1.71 Å, 4 Cs at 3.07–3.96 Å
Volume 192.6 Å³ per formula unit, formation energy -687 kcal/mol